## Crystal structure (calculated, ±1.2 kcal/mol per atom)

Eu2PtAg
Space group Fm-3m (No. 225), 16 atoms in the conventional cell
Cell: a = 7.338 Å
Eu ×8; neighbours 4 Pt at 3.18 Å, 4 Ag at 3.18 Å, 6 Eu at 3.67 Å
Ag ×4; neighbours 8 Eu at 3.18 Å
Pt ×4; neighbours 8 Eu at 3.18 Å
Volume 98.8 Å³ per formula unit, formation energy -49 kcal/mol
Same arrangement of atoms: Sm2AgSn, Yb2ZnSn, LiYb2Al, Zr2CuGa